# Crystal structure (calculated, from a machine-learned potential, ±0.03 eV/atom)

Cr3B7ClO13
Space group P-42_1c (No. 114), 192 atoms in the conventional cell
Cell: a = 12.103 Å, c = 12.130 Å
Cr ×8; neighbours 4 O at 2.03–2.07 Å, 1 Cl at 2.94 Å
Cr ×4; neighbours 4 O at 2.01–2.07 Å, 1 Cl at 2.63 Å
Cr ×8; neighbours 4 O at 2.04–2.07 Å, 1 Cl at 2.94 Å
Cr ×2; neighbours 4 O at 2.08 Å
Cr ×2; neighbours 4 O at 2.08 Å, 2 Cl at 3.00 Å
B ×8; neighbours 4 O at 1.45–1.49 Å
B ×8; neighbours 3 O at 1.37 Å
B ×8; neighbours 4 O at 1.45–1.56 Å
B ×8; neighbours 4 O at 1.45–1.54 Å
B ×8; neighbours 4 O at 1.44–1.56 Å
B ×8; neighbours 4 O at 1.45–1.49 Å
B ×8; neighbours 4 O at 1.45–1.49 Å
Cl ×4; neighbours 1 Cr at 2.63 Å
Cl ×4; neighbours 5 Cr at 2.94–3.00 Å
O ×8; neighbours 2 B at 1.45 Å, 1 Cr at 2.04 Å
O ×8; neighbours 2 B at 1.45 Å, 1 Cr at 2.01 Å
O ×8; neighbours 2 B at 1.45 Å, 1 Cr at 2.06 Å
O ×8; neighbours 2 B at 1.37–1.49 Å, 1 Cr at 2.07 Å
O ×8; neighbours 2 B at 1.45 Å, 1 Cr at 2.03 Å
O ×8; neighbours 3 B at 1.54–1.56 Å
O ×8; neighbours 2 B at 1.44–1.46 Å, 1 Cr at 2.04 Å
O ×8; neighbours 2 B at 1.45 Å, 1 Cr at 2.08 Å
O ×8; neighbours 2 B at 1.45–1.46 Å, 1 Cr at 2.05 Å
O ×8; neighbours 2 B at 1.45 Å, 1 Cr at 2.08 Å
O ×8; neighbours 2 B at 1.45 Å, 1 Cr at 2.07 Å
O ×8; neighbours 2 B at 1.37–1.49 Å, 1 Cr at 2.06 Å
O ×8; neighbours 2 B at 1.37–1.49 Å, 1 Cr at 2.07 Å
Volume 222.1 Å³ per formula unit, formation energy -2.544 eV/atom